## Polymorphs of Mg14CdTiO16 (calculated, from a machine-learned potential, ±5 kcal/mol)

a) Pmmm, 307.3 Å³ per formula unit, relative energy 3.1 kcal/mol; a = 4.246 Å, b = 8.499 Å, c = 8.515 Å
   Mg: 6 O at 2.00–2.17 Å
   Ti: 6 O at 2.06–2.21 Å
   Cd: 6 O at 2.12–2.25 Å
   O: 4 to 6 Mg at 2.00–2.17 Å, 0 to 2 Ti at 2.06–2.21 Å, 0 to 2 Cd at 2.12–2.25 Å
b) P4/mmm, 306.6 Å³ per formula unit, relative energy 0.0 kcal/mol; a = 8.497 Å, c = 4.246 Å
   Mg: 6 O at 2.01–2.16 Å
   Ti: 6 O at 2.12–2.17 Å
   Cd: 6 O at 2.12–2.24 Å
   O: 4 to 6 Mg at 2.01–2.16 Å, 0 to 2 Ti at 2.12–2.17 Å, 0 to 2 Cd at 2.12–2.24 Å

## Polymorphs of Mg14CeAl (±10 kJ/mol)

a) P-6m2, 374.1 Å³ per formula unit, energy above the lowest 44.5 kJ/mol; a = 6.491 Å, c = 10.252 Å
   Ce: 12 Mg at 3.25 Å
   Mg: 10 to 12 Mg at 3.08–3.41 Å, 0 to 2 Al at 3.08–3.25 Å, 0 to 2 Ce at 3.25 Å
   Al: 12 Mg at 3.08–3.25 Å

b) Amm2, 372.5 Å³ per formula unit, energy above the lowest 0.0 kJ/mol; a = 10.269 Å, b = 6.344 Å, c = 11.438 Å
   Ce: 2 Al at 3.18 Å, 14 Mg at 3.20–4.30 Å
   Mg: 8 to 12 Mg at 3.09–3.34 Å, 0 to 1 Al at 3.02–3.16 Å, 0 to 2 Ce at 3.20–4.30 Å
   Al: 8 Mg at 3.02–3.16 Å, 2 Ce at 3.18 Å

## Polymorphs of Mg14CeB

A) Amm2, 364.3 Å³ per formula unit, energy above the lowest 25.4 kJ/mol; a = 10.185 Å, b = 6.008 Å, c = 11.906 Å
   Ce: 2 B at 3.11 Å, 14 Mg at 3.15–3.62 Å
   Mg: 7 to 12 Mg at 2.82–3.46 Å, 0 to 1 B at 2.48–2.55 Å, 0 to 2 Ce at 3.15–3.62 Å
   B: 4 Mg at 2.48–2.55 Å, 2 Ce at 3.11 Å

B) P1, 370.9 Å³ per formula unit, energy above the lowest 0.0 kJ/mol; a = 5.814 Å, b = 7.145 Å, c = 9.529 Å, α = 87.9 °, β = 87.8 °, γ = 69.7 °
   Ce: 17 Mg at 3.24–4.27 Å
   Mg: 8 to 10 Mg at 2.82–3.51 Å, 0 to 2 Ce at 3.24–4.27 Å, 0 to 1 B at 2.38–2.50 Å
   B: 7 Mg at 2.38–2.50 Å

## Polymorphs of Mg14CeFe (±2 kcal/mol)

1) P-6m2, 367.7 Å³ per formula unit, relative energy 7.2 kcal/mol
   Ce: 12 Mg at 3.23–3.26 Å
   Mg: 10 to 12 Mg at 3.05–3.40 Å, 0 to 2 Fe at 3.00–3.23 Å, 0 to 2 Ce at 3.23–3.26 Å
   Fe: 12 Mg at 3.00–3.23 Å

2) Amm2, 365.5 Å³ per formula unit, relative energy 0.0 kcal/mol
   Ce: 2 Fe at 3.10 Å, 14 Mg at 3.20–4.12 Å
   Mg: 8 to 12 Mg at 2.99–3.45 Å, 0 to 1 Fe at 2.93–3.13 Å, 0 to 2 Ce at 3.20–4.12 Å
   Fe: 8 Mg at 2.93–3.13 Å, 2 Ce at 3.10 Å

## Polymorphs of Mg14CeHfO16 (±20 kJ/mol)

A) Pmmm, 332.1 Å³ per formula unit, energy above the lowest 10.9 kJ/mol; a = 4.369 Å, b = 8.689 Å, c = 8.749 Å
   Ce: 6 O at 2.18–2.37 Å
   Hf: 6 O at 2.10–2.30 Å
   Mg: 6 O at 1.98–2.32 Å
   O: 4 to 6 Mg at 1.98–2.32 Å, 0 to 2 Ce at 2.18–2.37 Å, 0 to 2 Hf at 2.10–2.30 Å
B) P4/mmm, 330.4 Å³ per formula unit, energy above the lowest 0.0 kJ/mol; a = 8.710 Å, c = 4.356 Å
   Ce: 6 O at 2.18–2.33 Å
   Hf: 6 O at 2.18–2.30 Å
   Mg: 6 O at 2.03–2.33 Å
   O: 4 to 6 Mg at 2.03–2.33 Å, 0 to 2 Ce at 2.18–2.33 Å, 0 to 2 Hf at 2.18–2.30 Å

## Polymorphs of Mg14CeMn (±7 meV/atom)

A) Amm2, 374.4 Å³ per formula unit, relative energy 0 meV/atom; a = 10.310 Å, b = 6.342 Å, c = 11.452 Å
   Ce: 2 Mn at 3.18 Å, 14 Mg at 3.22–4.31 Å
   Mg: 8 to 12 Mg at 3.08–3.35 Å, 0 to 2 Mn at 3.04–3.51 Å, 0 to 2 Ce at 3.22–4.31 Å
   Mn: 10 Mg at 3.04–3.51 Å, 2 Ce at 3.18 Å
B) P-6m2, 375.2 Å³ per formula unit, relative energy 9 meV/atom; a = 6.500 Å, c = 10.255 Å
   Ce: 12 Mg at 3.25 Å
   Mg: 10 to 12 Mg at 3.08–3.42 Å, 0 to 2 Mn at 3.08–3.25 Å, 0 to 2 Ce at 3.25 Å
   Mn: 12 Mg at 3.08–3.25 Å